Relaxed crystal structure (computed, ±0.7 kcal/mol per atom)

SrLaEuNbO6
Space group P222 (No. 16), 40 atoms in the conventional cell
Cell: a = 8.456 Å, b = 8.459 Å, c = 8.461 Å
Sr ×1 at 0.5000 0.0000 0.5000; neighbours 8 O at 2.48–3.10 Å
Sr ×1 at 0.5000 0.5000 0.0000; neighbours 8 O at 2.48–3.10 Å
Sr ×1 at 0.0000 0.0000 0.0000; neighbours 8 O at 2.48–3.10 Å
Sr ×1 at 0.0000 0.0000 0.5000; neighbours 8 O at 2.48–3.10 Å
La ×4 at 0.2500 0.7498 0.7500; neighbours 6 O at 2.36 Å
Eu ×1 at 0.0000 0.5000 0.0000; neighbours 8 O at 2.48–3.09 Å
Eu ×1 at 0.5000 0.5000 0.5000; neighbours 8 O at 2.48–3.10 Å
Eu ×1 at 0.0000 0.5000 0.5000; neighbours 12 O at 2.98 Å
Eu ×1 at 0.5000 0.0000 0.0000; neighbours 12 O at 2.98 Å
Nb ×4 at 0.7501 0.2499 0.2498; neighbours 6 O at 1.99 Å
O ×4 at 0.7119 0.2981 0.4773; neighbours 1 Nb at 1.99 Å, 1 La at 2.36 Å, 2 Eu at 2.48–2.98 Å, 1 Sr at 3.10 Å
O ×4 at 0.7985 0.4773 0.2119; neighbours 1 Nb at 1.99 Å, 1 La at 2.36 Å, 2 Eu at 2.48–2.98 Å, 1 Sr at 3.10 Å
O ×4 at 0.9773 0.2117 0.2981; neighbours 1 Nb at 1.99 Å, 1 La at 2.36 Å, 2 Sr at 2.48–3.10 Å, 1 Eu at 2.98 Å
O ×4 at 0.7884 0.2023 0.0226; neighbours 1 Nb at 1.99 Å, 1 La at 2.36 Å, 1 Sr at 2.48 Å, 2 Eu at 2.99–3.09 Å
O ×4 at 0.7018 0.0227 0.2879; neighbours 1 Nb at 1.99 Å, 1 La at 2.37 Å, 2 Sr at 2.48–3.10 Å, 1 Eu at 2.98 Å
O ×4 at 0.5227 0.2886 0.2022; neighbours 1 Nb at 1.99 Å, 1 La at 2.36 Å, 1 Sr at 2.48 Å, 2 Eu at 2.99–3.10 Å
Volume 151.3 Å³ per formula unit, formation energy -753 kcal/mol